# Relaxed crystal structure (computed, ±5 kJ/mol per atom)

### ReN
Space group R3m (No. 160), 6 atoms in the conventional cell
Cell: a = 2.758 Å, c = 9.957 Å
Re ×3 at 0.3333 0.6667 0.6447
N ×3 at 0.3333 0.6667 0.4386
Volume 21.9 Å³ per formula unit, formation energy 37 kJ/mol

# Relaxed crystal structure (±0.05 eV/atom)

ReN2
Space group Immm (No. 71), 12 atoms in the conventional cell
Cell: a = 2.792 Å, b = 3.741 Å, c = 12.818 Å
Re ×4 at 0.0000 0.0000 0.3404; neighbours 6 N at 1.97–2.20 Å, 2 Re at 2.79 Å
N ×4 at 0.5000 0.0000 0.4496; neighbours 1 N at 1.29 Å, 2 Re at 1.98 Å
N ×4 at 0.5000 0.0000 0.2077; neighbours 4 Re at 1.97–2.20 Å
Volume 33.5 Å³ per formula unit, formation energy 0.476 eV/atom